## Ternary oxides from Li2O and oxides of group 13 (computed, ±16 kJ/mol)

- B: reaction B2O3 + 5 Li2O ⟶ 2 Li5BO4, energy per formula unit of product -119 kJ/mol
- Al: reaction Al2O3 + 5 Li2O ⟶ 2 Li5AlO4, energy per formula unit of product -74 kJ/mol
- Ga: reaction Ga2O3 + 5 Li2O ⟶ 2 Li5GaO4, energy per formula unit of product -81 kJ/mol
- In: reaction In2O3 + 5 Li2O ⟶ 2 Li5InO4, energy per formula unit of product 23 kJ/mol
- Tl: reaction Tl2O3 + 5 Li2O ⟶ 2 Li5TlO4, energy per formula unit of product -29 kJ/mol


## Ternary chlorides from LiCl and chlorides of the 3d metals (±3 kcal/mol)

element	reaction	energy per formula unit of product (kcal/mol)
Fe	FeCl2 + 6 LiCl = Li6FeCl8	0
Co	CoCl2 + 6 LiCl = Li6CoCl8	0
Ni	NiCl2 + 6 LiCl = Li6NiCl8	0


## Ternary oxides from Li2O and oxides of the 5d metals (±2 kcal/mol)

element: Hf, Re, Ir, Pt
reaction: HfO2 + Li2O → Li2HfO3, ReO2 + Li2O → Li2ReO3, IrO2 + Li2O → Li2IrO3, PtO2 + Li2O → Li2PtO3
energy per formula unit of product (kcal/mol): -14, 1, -12, -26
change in volume (%): 1.9, -4.1, -4.1, -1.0


## Ternary oxides from Li2O and oxides of group 14 (±6 kcal/mol)

element  reaction                 reaction energy per formula unit formed (kcal/mol)
Si       SiO2 + 4 Li2O ⟶ Li8SiO6  −48
Ge       GeO2 + 4 Li2O ⟶ Li8GeO6  −44
Sn       SnO2 + 4 Li2O ⟶ Li8SnO6  −24
Pb       PbO2 + 4 Li2O ⟶ Li8PbO6  −21